Relaxed crystal structure (calculated, ±1.2 kcal/mol per atom)

RbHB2P2O9
Space group P2_1/c (No. 14), 60 atoms in the conventional cell
Cell: a = 6.716 Å, b = 12.146 Å, c = 8.744 Å, β = 97.26 °
Rb ×4 at 0.7338 0.3806 0.1891; neighbours 12 O at 2.99–3.43 Å
B ×4 at 0.9327 0.6345 0.3613; neighbours 4 O at 1.41–1.49 Å
B ×4 at 0.6128 0.6355 0.4689; neighbours 4 O at 1.41–1.51 Å
P ×4 at 0.8762 0.7107 0.0591; neighbours 4 O at 1.48–1.56 Å
P ×4 at 0.7083 0.0363 0.1798; neighbours 4 O at 1.52–1.54 Å
H ×4 at 0.7740 0.9810 0.4131; neighbours 1 O at 1.03 Å
O ×4 at 0.9895 0.1977 0.9989; neighbours 1 B at 1.48 Å, 1 P at 1.56 Å, 2 Rb at 3.17–3.37 Å
O ×4 at 0.9295 0.0414 0.1574; neighbours 1 B at 1.48 Å, 1 P at 1.52 Å, 1 Rb at 3.16 Å
O ×4 at 0.9392 0.7156 0.2344; neighbours 1 B at 1.49 Å, 1 P at 1.54 Å, 1 Rb at 2.99 Å
O ×4 at 0.9055 0.9004 0.4950; neighbours 1 P at 1.48 Å, 2 Rb at 3.08–3.43 Å
O ×4 at 0.7399 0.5901 0.3691; neighbours 2 B at 1.41 Å, 1 Rb at 2.99 Å
O ×4 at 0.6562 0.7499 0.0146; neighbours 1 B at 1.47 Å, 1 P at 1.55 Å, 1 Rb at 3.37 Å
O ×4 at 0.6823 0.0388 0.3526; neighbours 1 H at 1.03 Å, 1 P at 1.54 Å, 2 Rb at 3.08–3.37 Å
O ×4 at 0.6165 0.9278 0.1180; neighbours 1 B at 1.51 Å, 1 P at 1.52 Å, 1 Rb at 3.12 Å
O ×4 at 0.5999 0.1363 0.1024; neighbours 1 B at 1.48 Å, 1 P at 1.53 Å, 1 Rb at 3.16 Å
Volume 176.9 Å³ per formula unit, formation energy -861 kcal/mol